Crystal structures (computed, from a machine-learned potential, ±0.03 eV per atom)

CuSe2
Space group Pa-3 (No. 205), 12 atoms in the conventional cell
Cell: a = 6.083 Å
Cu ×4; neighbours 6 Se at 2.55 Å
Se ×8; neighbours 1 Se at 2.32 Å, 3 Cu at 2.55 Å
Volume 56.3 Å³ per formula unit, formation energy −0.51 eV per formula unit
Same arrangement of atoms: AuSb2, OsS2, MgTe2, FeSe2

CuSe
Space group P6_3/mmc (No. 194), 12 atoms in the conventional cell
Cell: a = 3.989 Å, c = 17.170 Å
Cu ×2; neighbours 3 Se at 2.30 Å
Cu ×4; neighbours 4 Se at 2.40–2.45 Å
Se ×2; neighbours 5 Cu at 2.30–2.45 Å
Se ×4; neighbours 1 Se at 2.36 Å, 3 Cu at 2.40 Å
Volume 39.4 Å³ per formula unit, formation energy −0.42 eV per formula unit
Same arrangement of atoms: CuS

Cu9Se8
Space group P1 (No. 1), 17 atoms in the conventional cell
Cell: a = 3.861 Å, b = 3.865 Å, c = 25.521 Å, α = 85.84 °, β = 85.66 °, γ = 60.07 °
Cu ×1; neighbours 4 Se at 2.35–2.43 Å
Cu ×1; neighbours 4 Se at 2.39–2.48 Å
Cu ×1; neighbours 4 Se at 2.39–2.47 Å
Cu ×1; neighbours 4 Se at 2.35–2.39 Å
Cu ×1; neighbours 4 Se at 2.35 Å
Cu ×1; neighbours 4 Se at 2.35 Å
Cu ×1; neighbours 4 Se at 2.35 Å
Cu ×1; neighbours 4 Se at 2.35 Å
Cu ×1; neighbours 4 Se at 2.33–2.43 Å
Se ×1; neighbours 6 Cu at 2.42 Å
Se ×1; neighbours 5 Cu at 2.35–2.47 Å
Se ×1; neighbours 5 Cu at 2.39–2.48 Å
Se ×1; neighbours 4 Cu at 2.35 Å
Se ×1; neighbours 4 Cu at 2.35 Å
Se ×1; neighbours 4 Cu at 2.35 Å
Se ×1; neighbours 4 Cu at 2.35 Å
Se ×1; neighbours 4 Cu at 2.33–2.35 Å
Volume 328.9 Å³ per formula unit, formation energy −2.53 eV per formula unit

Cu9Se5
Space group I-4 (No. 82), 28 atoms in the conventional cell
Cell: a = 9.012 Å, c = 5.678 Å
Cu ×8; neighbours 4 Se at 2.41–2.53 Å
Cu ×8; neighbours 4 Se at 2.50 Å
Cu ×2; neighbours 4 Se at 2.46 Å
Se ×8; neighbours 7 Cu at 2.41–2.51 Å
Se ×2; neighbours 8 Cu at 2.51 Å
Volume 230.6 Å³ per formula unit, formation energy −2.99 eV per formula unit

Cu2Se
Space group Fm-3m (No. 225), 12 atoms in the conventional cell
Cell: a = 5.776 Å
Cu ×8; neighbours 4 Se at 2.50 Å
Se ×4; neighbours 8 Cu at 2.50 Å
Volume 48.2 Å³ per formula unit, formation energy −0.56 eV per formula unit
Same arrangement of atoms: SrCl2, HfO2, PuO2, Rb2Se

Cu25Se26
Space group P1 (No. 1), 153 atoms in the conventional cell
Cell: a = 13.996 Å, b = 14.170 Å, c = 17.056 Å, α = 89.98 °, β = 89.99 °, γ = 61.49 °
Cu: neighbours 3 to 4 Se at 2.28–2.47 Å
Se: neighbours 3 to 5 Cu at 2.28–2.47 Å, 0 to 1 Se at 2.35–2.68 Å
Volume 990.8 Å³ per formula unit, formation energy −10.46 eV per formula unit

Cu2Se
Space group P4_32_12 (No. 96), 12 atoms in the conventional cell
Cell: a = 4.238 Å, c = 11.017 Å
Cu ×8; neighbours 3 Se at 2.38–2.45 Å
Se ×4; neighbours 6 Cu at 2.38–2.45 Å
Volume 49.5 Å³ per formula unit, formation energy −0.60 eV per formula unit
Same arrangement of atoms: Cu2S

Cu27Se20
Space group R3m (No. 160), 141 atoms in the conventional cell
Cell: a = 3.933 Å, c = 192.765 Å
Cu ×3; neighbours 4 Se at 2.41–2.47 Å
Cu ×3; neighbours 4 Se at 2.37–2.44 Å
Cu ×3; neighbours 4 Se at 2.40–2.47 Å
Cu ×3; neighbours 4 Se at 2.42–2.55 Å
Cu ×3; neighbours 4 Se at 2.35–2.44 Å
Cu ×3; neighbours 4 Se at 2.42–2.54 Å
Cu ×3; neighbours 4 Se at 2.36–2.40 Å
Cu ×3; neighbours 4 Se at 2.36 Å
Cu ×3; neighbours 4 Se at 2.36 Å
Cu ×3; neighbours 4 Se at 2.36 Å
Cu ×3; neighbours 4 Se at 2.36 Å
Cu ×3; neighbours 4 Se at 2.36 Å
Cu ×3; neighbours 4 Se at 2.36 Å
Cu ×3; neighbours 4 Se at 2.40–2.47 Å
Cu ×3; neighbours 4 Se at 2.36 Å
Cu ×3; neighbours 4 Se at 2.32–2.45 Å
Cu ×3; neighbours 4 Se at 2.41–2.56 Å
Cu ×3; neighbours 4 Se at 2.40–2.47 Å
Cu ×3; neighbours 4 Se at 2.36–2.43 Å
Cu ×3; neighbours 4 Se at 2.41–2.58 Å
Cu ×3; neighbours 4 Se at 2.48–2.51 Å
Cu ×3; neighbours 4 Se at 2.36–2.43 Å
Cu ×3; neighbours 4 Se at 2.45–2.49 Å
Cu ×3; neighbours 4 Se at 2.40–2.48 Å
Cu ×3; neighbours 4 Se at 2.42–2.51 Å
Cu ×3; neighbours 4 Se at 2.47–2.49 Å
Cu ×3; neighbours 4 Se at 2.35–2.78 Å
Se ×3; neighbours 5 Cu at 2.35–2.40 Å
Se ×3; neighbours 7 Cu at 2.44–2.55 Å
Se ×3; neighbours 5 Cu at 2.35–2.42 Å
Se ×3; neighbours 7 Cu at 2.44–2.54 Å
Se ×3; neighbours 5 Cu at 2.40–2.42 Å
Se ×3; neighbours 4 Cu at 2.36 Å
Se ×3; neighbours 4 Cu at 2.36 Å
Se ×3; neighbours 4 Cu at 2.36 Å
Se ×3; neighbours 4 Cu at 2.36 Å
Se ×3; neighbours 4 Cu at 2.36 Å
Se ×3; neighbours 4 Cu at 2.36 Å
Se ×3; neighbours 4 Cu at 2.36 Å
Se ×3; neighbours 4 Cu at 2.32–2.36 Å
Se ×3; neighbours 7 Cu at 2.45–2.56 Å
Se ×3; neighbours 5 Cu at 2.36–2.41 Å
Se ×3; neighbours 7 Cu at 2.43–2.58 Å
Se ×3; neighbours 5 Cu at 2.36–2.41 Å
Se ×3; neighbours 7 Cu at 2.42–2.48 Å
Se ×3; neighbours 8 Cu at 2.49–2.51 Å
Se ×3; neighbours 8 Cu at 2.45–2.78 Å
Volume 860.8 Å³ per formula unit, formation energy −8.04 eV per formula unit

---

CuTSeS (I2_12_12_1), T = Al, Ga and In (±0.7 kcal/mol per atom)

compound: CuAlSeS, CuGaSeS, CuInSeS
a (Å): 5.430, 5.433, 5.621
b (Å): 5.464, 5.490, 5.638
c (Å): 10.693, 10.740, 11.343
volume per formula unit (Å³): 79.3, 80.1, 89.9
T–S distance (Å): 2.27, 2.30, 2.48
formation energy (kcal/mol): -87, -65, -58